# Lowest-energy products of mixtures of solids, 0 K (computed, machine-learned potential)

SnF2 + Sr → Sn + SrF2   -5.70 ± 0.08 eV
HgCl2 + Pt: no products of lower energy found
UTe3 + OsTe2: no products of lower energy found